## Polymorphs of KSrTbSbO6 (calculated, ±7 meV/atom)

1) P4_2/nnm, 136.4 Å³ per formula unit, relative energy 0 meV/atom; a = 8.188 Å, c = 8.135 Å; origin choice 2
   K (0.250, 0.250, 0.250): 12 O at 2.82–3.06 Å
   Sr (0.750, 0.250, 0.750): 12 O at 2.64–2.96 Å
   Sr (0.250, 0.750, 0.750): 12 O at 2.72–3.15 Å
   Tb (0.500, 0.000, 0.000): 6 O at 2.13 Å
   Sb (0.000, 0.500, 0.500): 6 O at 1.97 Å
   O (0.241, 0.991, 0.979): 1 Sb at 1.98 Å, 1 Tb at 2.13 Å, 2 Sr at 2.72–2.96 Å, 2 K at 2.82–3.06 Å
   O (0.522, 0.022, 0.740): 1 Sb at 1.97 Å, 1 Tb at 2.13 Å, 2 Sr at 2.64–3.15 Å, 2 K at 2.91 Å

2) F-43m, 137.0 Å³ per formula unit, relative energy 16 meV/atom; a = 8.183 Å
   K (0.750, 0.750, 0.750): 12 O at 2.89 Å
   Sr (0.750, 0.750, 0.250): 12 O at 2.89 Å
   Tb (0.500, 0.000, 0.000): 6 O at 2.12 Å
   Sb (0.000, 0.500, 0.500): 6 O at 1.97 Å
   O (0.241, 0.000, 0.000): 1 Sb at 1.97 Å, 1 Tb at 2.12 Å, 2 Sr at 2.89 Å, 2 K at 2.89 Å